# Relaxed crystal structure (calculated, ±0.05 eV per atom)

### MoRh3
Space group P6_3/mmc (No. 194), 8 atoms in the conventional cell
Cell: a = 5.436 Å, c = 4.332 Å
Mo ×2 at 0.3333 0.6667 0.2500
Rh ×6 at 0.8336 0.6672 0.2500
Volume 55.4 Å³ per formula unit, formation energy −1.02 eV per formula unit